## Crystal structures (computed, machine-learned potential, ±0.05 eV per atom)

### LiCrV3O8
Space group P1 (No. 1), 26 atoms in the conventional cell
Cell: a = 5.121 Å, b = 5.894 Å, c = 10.092 Å, α = 97.60 °, β = 102.22 °, γ = 107.97 °
Li ×1 at 0.2464 0.8807 0.2448; neighbours 6 O at 1.98–2.23 Å
Li ×1 at 0.7499 0.6306 0.7517; neighbours 6 O at 2.09–2.20 Å
V ×1 at 0.6688 0.1928 0.1142; neighbours 6 O at 1.73–2.06 Å
V ×1 at 0.8398 0.5442 0.3819; neighbours 6 O at 1.80–2.08 Å, 1 V at 2.86 Å
V ×1 at 0.1808 0.9489 0.6215; neighbours 6 O at 1.81–2.10 Å
V ×1 at 0.3238 0.3050 0.8821; neighbours 6 O at 1.75–2.12 Å
V ×1 at 0.6423 0.6982 0.1225; neighbours 6 O at 1.84–2.06 Å
V ×1 at 0.8562 0.0646 0.3864; neighbours 6 O at 1.74–2.05 Å, 1 V at 2.86 Å
Cr ×1 at 0.1322 0.4379 0.6235; neighbours 6 O at 1.94–2.00 Å
Cr ×1 at 0.3650 0.8116 0.8768; neighbours 6 O at 1.95–2.01 Å
O ×1 at 0.4098 0.7690 0.6860; neighbours 1 V at 1.88 Å, 2 Cr at 1.95–1.98 Å, 1 Li at 2.16 Å
O ×1 at 0.6478 0.1544 0.9389; neighbours 2 V at 1.73–2.12 Å, 1 Cr at 2.01 Å
O ×1 at 0.9037 0.5358 0.1971; neighbours 3 V at 1.96 Å, 1 Li at 2.15 Å
O ×1 at 0.1416 0.8940 0.4361; neighbours 3 V at 1.81–2.08 Å, 1 Li at 2.11 Å
O ×1 at 0.4051 0.2818 0.6968; neighbours 2 V at 1.90–2.00 Å, 1 Cr at 1.97 Å, 1 Li at 2.17 Å
O ×1 at 0.6344 0.6419 0.9380; neighbours 2 V at 1.84–2.04 Å, 1 Cr at 1.98 Å, 1 Li at 2.09 Å
O ×1 at 0.9142 0.0207 0.1908; neighbours 3 V at 1.91–2.05 Å, 1 Li at 2.11 Å
O ×1 at 0.1207 0.3916 0.4282; neighbours 2 V at 1.91–1.93 Å, 1 Cr at 1.94 Å
O ×1 at 0.8574 0.6075 0.5635; neighbours 2 V at 1.80–2.09 Å, 1 Cr at 2.00 Å, 1 Li at 2.09 Å
O ×1 at 0.0932 0.9662 0.8007; neighbours 2 V at 1.94 Å, 1 Cr at 1.97 Å, 1 Li at 2.11 Å
O ×1 at 0.3583 0.3443 0.0609; neighbours 3 V at 1.75–2.06 Å
O ×1 at 0.5893 0.7248 0.3039; neighbours 3 V at 1.90–2.01 Å, 1 Li at 2.23 Å
O ×1 at 0.8594 0.0936 0.5606; neighbours 2 V at 1.74–2.10 Å, 1 Cr at 2.00 Å
O ×1 at 0.0902 0.4804 0.8144; neighbours 1 V at 1.89 Å, 2 Cr at 1.95–1.97 Å, 1 Li at 2.20 Å
O ×1 at 0.3760 0.8665 0.0735; neighbours 2 V at 1.94–1.97 Å, 1 Cr at 1.95 Å, 1 Li at 1.98 Å
O ×1 at 0.5935 0.2131 0.3051; neighbours 3 V at 1.91–2.04 Å, 1 Li at 2.11 Å
Volume 138.3 Å³ per formula unit, formation energy -30.65 eV per formula unit

### Mg6NbGa
Space group Amm2 (No. 38), 16 atoms in the conventional cell
Cell: a = 4.825 Å, b = 6.223 Å, c = 10.750 Å
Mg ×4 at 0.0000 0.2524 0.0807; neighbours 8 Mg at 3.01–3.14 Å, 2 Nb at 3.06–3.15 Å, 2 Ga at 3.07 Å
Mg ×2 at 0.0000 0.5000 0.8326; neighbours 10 Mg at 3.00–3.13 Å, 2 Nb at 3.11 Å
Mg ×4 at 0.5000 0.2427 0.9138; neighbours 1 Ga at 2.89 Å, 2 Nb at 3.00 Å, 8 Mg at 3.01–3.20 Å
Mg ×2 at 0.5000 0.5000 0.6674; neighbours 10 Mg at 3.00–3.12 Å, 2 Ga at 3.12 Å
Nb ×2 at 0.0000 0.5000 0.3263; neighbours 2 Ga at 2.85 Å, 10 Mg at 3.00–3.15 Å
Ga ×2 at 0.5000 0.5000 0.1847; neighbours 2 Nb at 2.85 Å, 8 Mg at 2.89–3.12 Å
Volume 161.4 Å³ per formula unit, formation energy 0.71 eV per formula unit

### CoN3S3O2
Space group P2_1/c (No. 14), 36 atoms in the conventional cell
Cell: a = 6.076 Å, b = 14.833 Å, c = 7.392 Å, β = 103.95 °
Co ×4 at 0.3446 0.1150 0.4459; neighbours 2 N at 1.67 Å, 2 S at 2.25–2.27 Å
S ×4 at 0.6896 0.2960 0.5244; neighbours 1 N at 1.57 Å, 1 S at 2.01 Å
S ×4 at 0.7112 0.1608 0.5283; neighbours 1 S at 2.01 Å, 1 Co at 2.27 Å
S ×4 at 0.2194 0.2580 0.4147; neighbours 1 N at 1.63 Å, 1 Co at 2.25 Å
N ×4 at 0.2863 0.0583 0.2453; neighbours 1 O at 1.15 Å, 1 Co at 1.67 Å
N ×4 at 0.2565 0.0648 0.6180; neighbours 1 O at 1.15 Å, 1 Co at 1.67 Å
N ×4 at 0.4352 0.3264 0.4651; neighbours 2 S at 1.57–1.63 Å
O ×4 at 0.2285 0.0090 0.1227; neighbours 1 N at 1.15 Å
O ×4 at 0.8296 0.9806 0.2927; neighbours 1 N at 1.15 Å
Volume 161.6 Å³ per formula unit, formation energy 1.08 eV per formula unit

---

## Crystal structures (±1.2 kcal/mol per atom)

### Li8Mn5Fe3B8O24
Space group P1 (No. 1), 48 atoms in the conventional cell
Cell: a = 5.152 Å, b = 5.159 Å, c = 20.352 Å, α = 90.85 °, β = 90.67 °, γ = 119.81 °
Li ×1 at 0.3468 0.3213 0.6685; neighbours 4 O at 1.86–2.01 Å
Li ×1 at 0.3229 0.3421 0.9175; neighbours 4 O at 1.88–2.01 Å
Li ×1 at 0.3481 0.3250 0.1653; neighbours 4 O at 1.88–1.99 Å
Li ×1 at 0.3232 0.3510 0.4156; neighbours 4 O at 1.86–2.01 Å
Li ×1 at 0.6633 0.6484 0.7941; neighbours 4 O at 1.91–2.01 Å
Li ×1 at 0.6504 0.6632 0.5419; neighbours 4 O at 1.90–2.03 Å
Li ×1 at 0.6656 0.6569 0.2906; neighbours 4 O at 1.90–2.03 Å
Li ×1 at 0.6538 0.6633 0.0418; neighbours 4 O at 1.89–2.05 Å
Mn ×1 at 0.9967 0.3311 0.5594; neighbours 5 O at 2.05–2.24 Å
Mn ×1 at 0.9952 0.3291 0.0570; neighbours 5 O at 2.05–2.25 Å
Mn ×1 at 0.9969 0.6783 0.4328; neighbours 5 O at 2.06–2.23 Å
Mn ×1 at 0.6727 0.9943 0.6855; neighbours 5 O at 2.06–2.24 Å
Mn ×1 at 0.3344 0.0007 0.3064; neighbours 5 O at 2.05–2.24 Å
Fe ×1 at 0.9973 0.6806 0.9331; neighbours 5 O at 1.98–2.20 Å
Fe ×1 at 0.6835 0.9968 0.1820; neighbours 5 O at 1.97–2.20 Å
Fe ×1 at 0.3224 0.9968 0.8095; neighbours 5 O at 1.96–2.23 Å
B ×1 at 0.6604 0.9980 0.9359; neighbours 3 O at 1.38 Å
B ×1 at 0.6588 0.0037 0.4366; neighbours 3 O at 1.37–1.39 Å
B ×1 at 0.9929 0.3275 0.8138; neighbours 3 O at 1.38 Å
B ×1 at 0.0004 0.3382 0.3101; neighbours 3 O at 1.37–1.39 Å
B ×1 at 0.9987 0.6569 0.6894; neighbours 3 O at 1.37–1.39 Å
B ×1 at 0.0023 0.6627 0.1852; neighbours 3 O at 1.38 Å
B ×1 at 0.3340 0.9972 0.5630; neighbours 3 O at 1.37–1.39 Å
B ×1 at 0.3342 0.9968 0.0613; neighbours 3 O at 1.37–1.39 Å
O ×1 at 0.7430 0.0622 0.7945; neighbours 1 B at 1.38 Å, 1 Li at 1.96 Å, 1 Fe at 2.05 Å, 1 Mn at 2.24 Å
O ×1 at 0.7575 0.0708 0.2889; neighbours 1 B at 1.38 Å, 1 Li at 1.94 Å, 1 Mn at 2.06 Å, 1 Fe at 2.20 Å
O ×1 at 0.9304 0.2545 0.9500; neighbours 1 B at 1.38 Å, 1 Li at 1.97 Å, 1 Fe at 2.08 Å, 1 Mn at 2.20 Å
O ×1 at 0.4126 0.0184 0.9173; neighbours 1 B at 1.38 Å, 1 Li at 1.94 Å, 2 Fe at 2.01–2.23 Å
O ×1 at 0.9333 0.2547 0.4518; neighbours 1 B at 1.39 Å, 1 Li at 1.97 Å, 2 Mn at 2.09–2.21 Å
O ×1 at 0.4214 0.0373 0.4153; neighbours 1 B at 1.38 Å, 1 Li at 1.92 Å, 2 Mn at 2.09–2.24 Å
O ×1 at 0.9715 0.5797 0.8280; neighbours 1 B at 1.39 Å, 1 Li at 1.91 Å, 2 Fe at 2.05–2.18 Å
O ×1 at 0.3616 0.2740 0.5707; neighbours 1 B at 1.37 Å, 2 Li at 1.92–2.01 Å, 1 Mn at 2.05 Å
O ×1 at 0.9637 0.5815 0.3256; neighbours 1 B at 1.39 Å, 1 Li at 1.90 Å, 2 Mn at 2.10–2.22 Å
O ×1 at 0.3615 0.2740 0.0683; neighbours 1 B at 1.37 Å, 2 Li at 1.91–1.99 Å, 1 Mn at 2.05 Å
O ×1 at 0.2685 0.3463 0.8199; neighbours 1 B at 1.38 Å, 2 Li at 1.93–2.01 Å, 1 Fe at 1.96 Å
O ×1 at 0.2773 0.3656 0.3178; neighbours 1 B at 1.37 Å, 2 Li at 1.90–2.01 Å, 1 Mn at 2.05 Å
O ×1 at 0.7203 0.6244 0.6971; neighbours 1 B at 1.37 Å, 2 Li at 1.86–2.01 Å, 1 Mn at 2.06 Å
O ×1 at 0.7255 0.6392 0.1923; neighbours 1 B at 1.38 Å, 2 Li at 1.88–2.03 Å, 1 Fe at 1.97 Å
O ×1 at 0.6372 0.7217 0.9430; neighbours 1 B at 1.38 Å, 2 Li at 1.88–2.05 Å, 1 Fe at 1.98 Å
O ×1 at 0.0322 0.4192 0.6684; neighbours 1 B at 1.38 Å, 1 Li at 1.92 Å, 2 Mn at 2.09–2.24 Å
O ×1 at 0.6256 0.7254 0.4444; neighbours 1 B at 1.37 Å, 2 Li at 1.86–2.03 Å, 1 Mn at 2.06 Å
O ×1 at 0.0229 0.4155 0.1661; neighbours 1 B at 1.38 Å, 1 Li at 1.95 Å, 1 Fe at 2.03 Å, 1 Mn at 2.25 Å
O ×1 at 0.5774 0.9608 0.5785; neighbours 1 B at 1.39 Å, 1 Li at 1.90 Å, 2 Mn at 2.10–2.21 Å
O ×1 at 0.5782 0.9615 0.0766; neighbours 1 B at 1.39 Å, 1 Li at 1.89 Å, 1 Mn at 2.09 Å, 1 Fe at 2.19 Å
O ×1 at 0.0668 0.7546 0.5414; neighbours 1 B at 1.38 Å, 1 Li at 1.95 Å, 2 Mn at 2.07–2.23 Å
O ×1 at 0.0669 0.7533 0.0403; neighbours 1 B at 1.38 Å, 1 Li at 1.94 Å, 1 Mn at 2.06 Å, 1 Fe at 2.20 Å
O ×1 at 0.2500 0.9315 0.7043; neighbours 1 B at 1.39 Å, 1 Li at 1.97 Å, 1 Mn at 2.08 Å, 1 Fe at 2.16 Å
O ×1 at 0.2586 0.9331 0.1991; neighbours 1 B at 1.38 Å, 1 Li at 1.97 Å, 1 Fe at 2.08 Å, 1 Mn at 2.21 Å
Volume 469.1 Å³ per formula unit, formation energy -2654 kcal/mol

### Er4NiCd
Space group F-43m (No. 216), 96 atoms in the conventional cell
Cell: a = 13.274 Å
Er ×16 at 0.0992 0.0992 0.5992; neighbours 3 Ni at 2.75 Å, 3 Cd at 3.34 Å, 9 Er at 3.41–3.72 Å
Er ×24 at 0.9386 0.2500 0.7500; neighbours 2 Ni at 2.75 Å, 2 Cd at 3.42 Å, 10 Er at 3.52–3.54 Å
Er ×24 at 0.8142 0.0000 0.0000; neighbours 2 Cd at 3.19 Å, 2 Ni at 3.41 Å, 10 Er at 3.41–3.52 Å
Cd ×16 at 0.3307 0.3307 0.8307; neighbours 3 Cd at 3.03 Å, 9 Er at 3.19–3.42 Å
Ni ×16 at 0.3926 0.3926 0.3926; neighbours 9 Er at 2.75–3.41 Å
Volume 146.2 Å³ per formula unit, formation energy -43 kcal/mol